# Crystal structure (calculated, from a machine-learned potential, ±0.05 eV/atom)

### Sn3Bi
Space group I4/mmm (No. 139), 8 atoms in the conventional cell
Cell: a = 4.686 Å, c = 10.062 Å
Sn ×2 at 0.0000 0.0000 0.5000; neighbours 4 Bi at 3.31 Å, 8 Sn at 3.44 Å
Sn ×4 at 0.5000 0.0000 0.2500; neighbours 8 Sn at 3.31–3.44 Å, 4 Bi at 3.44 Å
Bi ×2 at 0.0000 0.0000 0.0000; neighbours 12 Sn at 3.31–3.44 Å
Volume 110.5 Å³ per formula unit, formation energy 0.104 eV/atom
Same arrangement of atoms: NaLu3, AgPb3, MgZr3, Zn3Si

# Crystal structures (±5 kJ/mol per atom)

Sr3Sn4Bi
Space group I4/mcm (No. 140), 32 atoms in the conventional cell
Cell: a = 8.854 Å, c = 12.708 Å
Sr ×4 at 0.0000 0.0000 0.2500; neighbours 2 Bi at 3.18 Å, 8 Sn at 3.49 Å, 8 Sr at 4.60 Å
Sr ×8 at 0.6613 0.1613 0.0000; neighbours 2 Bi at 3.32 Å, 8 Sn at 3.44–3.94 Å, 9 Sr at 4.04–4.70 Å
Sn ×16 at 0.1435 0.6435 0.1907; neighbours 3 Sn at 2.95–3.06 Å, 6 Sr at 3.44–3.94 Å
Bi ×4 at 0.0000 0.0000 0.0000; neighbours 6 Sr at 3.18–3.32 Å
Volume 249.1 Å³ per formula unit, formation energy -548 kJ/mol
Same arrangement of atoms: Ba3Sn4Bi

SnBi3Te4
Space group Cm (No. 8), 48 atoms in the conventional cell
Cell: a = 48.561 Å, b = 4.340 Å, c = 7.528 Å, β = 98.90 °
Sn ×2 at 0.5626 0.5000 0.0629; neighbours 6 Te at 2.97–3.21 Å
Sn ×2 at 0.5631 0.0000 0.5654; neighbours 6 Te at 2.98–3.21 Å
Sn ×2 at 0.9401 0.5000 0.4426; neighbours 6 Te at 2.99–3.22 Å
Bi ×2 at 0.9411 0.0000 0.9415; neighbours 6 Te at 3.03–3.28 Å
Bi ×2 at 0.7694 0.5000 0.6049; neighbours 3 Bi at 3.06 Å, 3 Te at 3.47 Å
Bi ×2 at 0.7688 0.0000 0.1028; neighbours 3 Bi at 3.05 Å, 3 Te at 3.47 Å
Bi ×2 at 0.7329 0.0000 0.4018; neighbours 3 Bi at 3.05 Å, 3 Te at 3.46 Å
Bi ×2 at 0.7325 0.5000 0.8993; neighbours 3 Bi at 3.05 Å, 3 Te at 3.45 Å
Bi ×2 at 0.6449 0.5000 0.4792; neighbours 6 Te at 3.10–3.17 Å
Bi ×2 at 0.6453 0.0000 0.9802; neighbours 6 Te at 3.10–3.18 Å
Bi ×2 at 0.8558 0.0000 0.5240; neighbours 6 Te at 3.07–3.20 Å
Bi ×2 at 0.8581 0.5000 0.0256; neighbours 6 Te at 3.12–3.16 Å
Te ×2 at 0.8979 0.0000 0.2360; neighbours 4 Bi at 3.16–3.28 Å, 2 Sn at 3.22 Å
Te ×2 at 0.8974 0.5000 0.7286; neighbours 5 Bi at 3.16–3.28 Å, 1 Sn at 3.21 Å
Te ×2 at 0.6046 0.5000 0.7730; neighbours 3 Bi at 3.17 Å, 3 Sn at 3.20 Å
Te ×2 at 0.6044 0.0000 0.2716; neighbours 3 Bi at 3.17 Å, 3 Sn at 3.21 Å
Te ×2 at 0.5292 0.0000 0.8632; neighbours 3 Sn at 2.97 Å
Te ×2 at 0.5297 0.5000 0.3647; neighbours 3 Sn at 2.98 Å
Te ×2 at 0.9759 0.5000 0.1516; neighbours 1 Sn at 3.00 Å, 2 Bi at 3.04 Å
Te ×2 at 0.9750 0.0000 0.6357; neighbours 2 Sn at 2.99 Å, 1 Bi at 3.03 Å
Te ×2 at 0.6831 0.0000 0.6839; neighbours 6 Bi at 3.10–3.46 Å
Te ×2 at 0.6833 0.5000 0.1852; neighbours 6 Bi at 3.10–3.46 Å
Te ×2 at 0.8193 0.0000 0.8223; neighbours 6 Bi at 3.07–3.48 Å
Te ×2 at 0.8189 0.5000 0.3179; neighbours 6 Bi at 3.08–3.47 Å
Volume 261.2 Å³ per formula unit, formation energy -129 kJ/mol

Sn3BiTe4
Space group R-3m (No. 166), 24 atoms in the conventional cell
Cell: a = 4.496 Å, c = 43.095 Å
Sn ×6 at 0.0000 0.0000 0.2492; neighbours 6 Te at 3.13–3.15 Å
Sn ×3 at 0.3333 0.6667 0.1667; neighbours 6 Te at 3.15 Å
Bi ×3 at 0.6667 0.3333 0.3333; neighbours 6 Te at 3.20 Å
Te ×6 at 0.3333 0.6667 0.0436; neighbours 3 Sn at 3.13 Å, 3 Bi at 3.20 Å
Te ×6 at 0.0000 0.0000 0.1254; neighbours 6 Sn at 3.15 Å
Volume 251.4 Å³ per formula unit, formation energy -169 kJ/mol
Same arrangement of atoms: Hf4CN3, Mg3ZnO4, Zr4CN3, YbSm3S4

Sr4Bi3
Space group I-43d (No. 220), 28 atoms in the conventional cell
Cell: a = 10.046 Å
Sr ×16 at 0.5726 0.0726 0.4274; neighbours 6 Bi at 3.36–3.60 Å, 11 Sr at 3.85–4.82 Å
Bi ×12 at 0.7500 0.3750 0.5000; neighbours 8 Sr at 3.36–3.60 Å
Volume 253.5 Å³ per formula unit, formation energy -723 kJ/mol
Same arrangement of atoms: Pr4As3, Gd4Sb3, Ho4Sb3, Pr4Sb3

Sr2Bi
Space group I4/mmm (No. 139), 12 atoms in the conventional cell
Cell: a = 5.067 Å, c = 17.860 Å
Sr ×4 at 0.0000 0.5000 0.5000; neighbours 4 Bi at 3.50 Å, 8 Sr at 3.58–4.05 Å
Sr ×4 at 0.5000 0.5000 0.8229; neighbours 5 Bi at 3.35–3.66 Å, 8 Sr at 4.05–4.43 Å
Bi ×4 at 0.5000 0.5000 0.6351; neighbours 9 Sr at 3.35–3.66 Å
Volume 114.6 Å³ per formula unit, formation energy -260 kJ/mol
Same arrangement of atoms: Ca2Sb, Ca2Bi, Sr2Sb, Ti2Bi

Sr4Bi11
Space group P-1 (No. 2), 15 atoms in the conventional cell
Cell: a = 6.607 Å, b = 6.897 Å, c = 11.765 Å, α = 105.38 °, β = 100.67 °, γ = 92.38 °
Sr ×2 at 0.3288 0.0174 0.3328; neighbours 11 Bi at 3.41–4.08 Å, 3 Sr at 4.20–4.39 Å
Sr ×2 at 0.9344 0.4549 0.2670; neighbours 10 Bi at 3.42–3.91 Å, 2 Sr at 4.20–4.39 Å
Bi ×2 at 0.8680 0.1671 0.4640; neighbours 3 Bi at 3.04–3.59 Å, 5 Sr at 3.41–3.72 Å
Bi ×2 at 0.2187 0.6143 0.0574; neighbours 4 Bi at 3.12–3.42 Å, 3 Sr at 3.60–3.71 Å
Bi ×2 at 0.5363 0.4693 0.6335; neighbours 3 Bi at 3.17–3.59 Å, 5 Sr at 3.45–4.01 Å
Bi ×2 at 0.7693 0.9050 0.2045; neighbours 4 Bi at 3.04–3.53 Å, 4 Sr at 3.54–3.74 Å
Bi ×2 at 0.5453 0.7586 0.8941; neighbours 6 Bi at 3.17–3.53 Å, 2 Sr at 3.42–3.62 Å
Bi ×1 at 0.0000 0.0000 0.0000; neighbours 6 Bi at 3.23–3.26 Å, 4 Sr at 3.91–4.08 Å
Volume 505.7 Å³ per formula unit, formation energy -696 kJ/mol